Mixtures of solids and their lowest-energy products at 0 K (calculated, from a machine-learned potential)

TmI3 + NiI2: no products of lower energy found

GeSe2 + Li2Se: no products of lower energy found

HfCl4 + Pb: no products of lower energy found

ZnI2 + Sn: no products of lower energy found

TmI3 + Cr: no products of lower energy found
SrI2 + HoI3: no products of lower energy found
TiCl4 + Pt: no products of lower energy found
Li2S + Co: no products of lower energy found
ThCl4 + LaCl3: no products of lower energy found
Yb2Se3 + Mn = MnSe + 2 YbSe   -0.83 ± 0.2 eV

Median bond lengths in relaxed crystals

bond  neighbours  average length, median (Å)  average length, middle 80% (Å)  crystals  example
Tm–I  6           3.11                        3.00–3.13                       10        RbTmI3